## Relaxed crystal structures (calculated, ±3 kJ/mol per atom)

Ru3N12Cl8O6
Space group P1 (No. 1), 29 atoms in the conventional cell
Cell: a = 5.116 Å, b = 11.234 Å, c = 11.418 Å, α = 63.69 °, β = 84.31 °, γ = 88.17 °
Ru ×1 at 0.8279 0.7306 0.4444
Ru ×1 at 0.9507 0.3053 0.4880
Ru ×1 at 0.5606 0.4344 0.0507
N ×1 at 0.5328 0.5315 0.1466
N ×1 at 0.6233 0.5226 0.8723
N ×1 at 0.1816 0.4320 0.0499
N ×1 at 0.9659 0.4341 0.0516
N ×1 at 0.7417 0.5682 0.4072
N ×1 at 0.9464 0.7705 0.8260
N ×1 at 0.4034 0.9609 0.4393
N ×1 at 0.7944 0.1210 0.5677
N ×1 at 0.5786 0.9000 0.4331
N ×1 at 0.2632 0.2827 0.5249
N ×1 at 0.9844 0.6796 0.5705
N ×1 at 0.9515 0.3520 0.3276
Cl ×1 at 0.9811 0.3119 0.8351
Cl ×1 at 0.1805 0.1452 0.9217
Cl ×1 at 0.5609 0.2047 0.1552
Cl ×1 at 0.7057 0.1215 0.7132
Cl ×1 at 0.0831 0.8650 0.2555
Cl ×1 at 0.2546 0.8940 0.7913
Cl ×1 at 0.3011 0.6353 0.1527
Cl ×1 at 0.3831 0.5836 0.7689
O ×1 at 0.2230 0.0247 0.4457
O ×1 at 0.7983 0.4502 0.5182
O ×1 at 0.5349 0.6190 0.4433
O ×1 at 0.8198 0.8064 0.7421
O ×1 at 0.6188 0.9478 0.0383
O ×1 at 0.7484 0.8655 0.0190
Volume 585.3 Å³ per formula unit, formation energy 1417 kJ/mol

SrCaLaBiO6
Space group F-43m (No. 216), 40 atoms in the conventional cell
Cell: a = 8.382 Å
Sr ×4 at 0.5000 0.5000 0.5000
Ca ×4 at 0.2500 0.7500 0.7500
La ×4 at 0.0000 0.0000 0.0000
Bi ×4 at 0.7500 0.7500 0.7500
O ×24 at 0.9921 0.7500 0.7500
Volume 147.2 Å³ per formula unit, formation energy -2372 kJ/mol

LiFeF3
Space group P2_1/m (No. 11), 10 atoms in the conventional cell
Cell: a = 3.950 Å, b = 5.721 Å, c = 5.405 Å, β = 109.19 °
Li ×2 at 0.1667 0.7500 0.0598
Fe ×2 at 0.0391 0.2500 0.5041
F ×2 at 0.5582 0.2500 0.5684
F ×4 at 0.8760 0.4906 0.2030
Volume 57.7 Å³ per formula unit, formation energy -1274 kJ/mol

Li2TiI6O18
Space group P3 (No. 143), 27 atoms in the conventional cell
Cell: a = 9.347 Å, c = 5.038 Å
Li ×1 at 0.6667 0.3333 0.7388
Li ×1 at 0.0000 0.0000 0.2216
Ti ×1 at 0.3333 0.6667 0.6740
I ×3 at 0.6969 0.9984 0.7805
I ×3 at 0.9963 0.3538 0.2926
O ×3 at 0.5359 0.1130 0.4991
O ×3 at 0.1271 0.2129 0.9982
O ×3 at 0.4785 0.8547 0.8899
O ×3 at 0.2040 0.4746 0.4454
O ×3 at 0.7295 0.1763 0.9655
O ×3 at 0.9483 0.1639 0.4534
Volume 381.2 Å³ per formula unit, formation energy -2373 kJ/mol